Relaxed crystal structures (computed, ±0.05 eV per atom)

Ba2InZrO6
Space group Fm-3m (No. 225), 40 atoms in the conventional cell
Cell: a = 8.425 Å
Ba ×8 at 0.2500 0.7500 0.7500
Zr ×4 at 0.0000 0.5000 0.0000
In ×4 at 0.5000 0.5000 0.0000
O ×24 at 0.0000 0.5000 0.7538
Volume 149.5 Å³ per formula unit, formation energy -28.40 eV per formula unit

Ba3In2P4
Space group C2/c (No. 15), 36 atoms in the conventional cell
Cell: a = 13.942 Å, b = 10.823 Å, c = 7.009 Å, β = 90.11 °
Ba ×4 at 0.0000 0.5987 0.7500
Ba ×8 at 0.1225 0.8707 0.4569
In ×8 at 0.2038 0.3776 0.5841
P ×8 at 0.8423 0.4142 0.5671
P ×8 at 0.1158 0.8258 0.9724
Volume 264.4 Å³ per formula unit, formation energy -8.81 eV per formula unit

BaPdIn2
Space group Cmcm (No. 63), 16 atoms in the conventional cell
Cell: a = 4.530 Å, b = 11.549 Å, c = 7.922 Å
Ba ×4 at 0.5000 0.4495 0.2500
In ×8 at 0.5000 0.1639 0.0566
Pd ×4 at 0.0000 0.2231 0.2500
Volume 103.6 Å³ per formula unit, formation energy -2.72 eV per formula unit

BaPt2In2
Space group I4/mmm (No. 139), 10 atoms in the conventional cell
Cell: a = 4.523 Å, c = 11.454 Å
Ba ×2 at 0.5000 0.5000 0.5000
In ×4 at 0.5000 0.0000 0.7500
Pt ×4 at 0.5000 0.5000 0.8833
Volume 117.2 Å³ per formula unit, formation energy -3.38 eV per formula unit

BaPtIn2
Space group Cmcm (No. 63), 16 atoms in the conventional cell
Cell: a = 4.479 Å, b = 11.678 Å, c = 7.911 Å
Ba ×4 at 0.5000 0.4477 0.2500
In ×8 at 0.0000 0.3362 0.5561
Pt ×4 at 0.5000 0.2773 0.7500
Volume 103.4 Å³ per formula unit, formation energy -2.84 eV per formula unit

Ba12In4S19
Space group R-3 (No. 148), 210 atoms in the conventional cell
Cell: a = 9.548 Å, c = 74.924 Å
Ba ×18 at 0.3870 0.4075 0.1456
Ba ×18 at 0.3879 0.3818 0.2292
Ba ×18 at 0.3964 0.4123 0.0623
Ba ×18 at 0.4060 0.4059 0.3128
In ×6 at 0.6667 0.3333 0.0303
In ×6 at 0.6667 0.3333 0.2621
In ×6 at 0.6667 0.3333 0.1800
In ×6 at 0.6667 0.3333 0.1112
S ×18 at 0.9129 0.5800 0.0206
S ×6 at 0.3333 0.6667 0.2146
S ×18 at 0.4230 0.3424 0.1045
S ×6 at 0.3333 0.6667 0.2933
S ×6 at 0.6667 0.3333 0.0627
S ×18 at 0.4205 0.3376 0.1870
S ×18 at 0.4271 0.3459 0.2712
S ×3 at 0.0000 0.0000 0.0000
S ×6 at 0.3333 0.6667 0.2431
S ×6 at 0.6667 0.3333 0.2295
S ×3 at 0.3333 0.6667 0.1667
S ×6 at 0.6667 0.3333 0.1457
Volume 985.8 Å³ per formula unit, formation energy -68.03 eV per formula unit